MH8SO8 in P2_1/c (No. 14): M = Mn, Fe, Co and Zn (computed, from a machine-learned potential, ±0.05 eV/atom)

compound	a (Å)	b (Å)	c (Å)	β (°)	M–O distance (Å)	energy of formation (eV/atom)
MnH8SO8	5.895	13.716	9.882	126.3	2.15	-1.384
FeH8SO8	5.914	13.458	9.827	126.6	2.09	-1.305
CoH8SO8	5.887	13.408	9.739	126.5	2.06	-1.285
ZnH8SO8	5.882	13.395	9.766	126.7	2.06	-1.338

* * *

Median bond lengths in relaxed crystals

bond    neighbours  average length, median (Å)  average length, middle 80% (Å)  crystals  example
H(I)–S  1           1.34                        1.34–1.34                       17        KHS

* * *

Relaxed crystal structures (±1.2 kcal/mol per atom)

MgH2SO5
Space group C2/c (No. 15), 36 atoms in the conventional cell
Cell: a = 6.791 Å, b = 7.698 Å, c = 7.465 Å, β = 116.23 °
Mg ×4 at 0.7500 0.2500 0.5000
H ×8 at 0.0862 0.0423 0.7051
S ×4 at 0.5000 0.9097 0.2500
O ×8 at 0.5264 0.8014 0.1016
O ×8 at 0.6960 0.0218 0.3473
O ×4 at 0.5000 0.3822 0.2500
Volume 87.5 Å³ per formula unit, formation energy −397 kcal/mol

MgH8SO8
Space group P2_1/c (No. 14), 72 atoms in the conventional cell
Cell: a = 5.863 Å, b = 13.446 Å, c = 9.759 Å, β = 126.58 °
Mg ×4 at 0.6495 0.1027 0.7215
H ×4 at 0.6424 0.3072 0.7253
H ×4 at 0.4588 0.2365 0.2792
H ×4 at 0.8628 0.5976 0.4444
H ×4 at 0.1592 0.3157 0.4565
H ×4 at 0.8730 0.4067 0.0448
H ×4 at 0.9675 0.3095 0.1536
H ×4 at 0.3679 0.4792 0.3285
H ×4 at 0.6087 0.4141 0.4802
S ×4 at 0.1290 0.1077 0.3250
O ×4 at 0.0531 0.1252 0.9429
O ×4 at 0.1852 0.8578 0.4094
O ×4 at 0.4619 0.7485 0.7820
O ×4 at 0.4956 0.4236 0.3576
O ×4 at 0.1881 0.2871 0.8198
O ×4 at 0.8177 0.4084 0.7154
O ×4 at 0.2462 0.4243 0.9997
O ×4 at 0.2554 0.4527 0.7593
Volume 154.5 Å³ per formula unit, formation energy −630 kcal/mol

Mg3H2S2O10
Space group C2/m (No. 12), 34 atoms in the conventional cell
Cell: a = 13.671 Å, b = 5.443 Å, c = 5.131 Å, β = 111.96 °
Mg ×2 at 0.0000 0.5000 0.0000
Mg ×4 at 0.2500 0.7500 0.5000
H ×4 at 0.9012 0.5000 0.4930
S ×4 at 0.1226 0.0000 0.8753
O ×4 at 0.8689 0.5000 0.6311
O ×4 at 0.1963 0.0000 0.1745
O ×8 at 0.9393 0.2240 0.1815
O ×4 at 0.1874 0.0000 0.6988
Volume 177.0 Å³ per formula unit, formation energy −859 kcal/mol

* * *

Mixtures of solids and their lowest-energy products at 0 K

H2S + Ag2S: no products of lower energy found
BaF2 + SmF3: no products of lower energy found
SnS + Ir2S3: no products of lower energy found
CeSe2 + BeSe: no products of lower energy found
InBr3 + Tm = In + TmBr3   -398 ± 10 kJ/mol
OsSe2 + Dy2Se3: no products of lower energy found
AcI3 + Cr: no products of lower energy found
CeSe2 + Al2Se3: no products of lower energy found
Bi2S3 + US3: no products of lower energy found
SnBr4 + 2 Cd = Sn + 2 CdBr2   -239 ± 13 kJ/mol

* * *

Crystal structures of LiHS (±7 meV/atom)

a) Pcca, 46.0 Å³ per formula unit, energy above the lowest 0 meV/atom
   Li: 4 S at 2.46 Å
   H: 1 S at 1.34 Å
   H: 1 S at 1.34 Å
   S: 1 H at 1.34 Å, 4 Li at 2.46 Å
   S: 1 H at 1.34 Å, 4 Li at 2.47 Å
b) Pmc2_1, 46.0 Å³ per formula unit, energy above the lowest 0 meV/atom
   Li: 4 S at 2.46 Å
   H: 1 S at 1.34 Å
   H: 1 S at 1.34 Å
   S: 1 H at 1.34 Å, 4 Li at 2.47 Å
   S: 1 H at 1.34 Å, 4 Li at 2.46 Å
c) P4_2/mbc, 46.0 Å³ per formula unit, energy above the lowest 0 meV/atom
   Li: 4 S at 2.47 Å
   Li: 4 S at 2.47 Å
   H: 1 S at 1.34 Å
   S: 1 H at 1.34 Å, 4 Li at 2.47 Å
d) Ama2, 45.9 Å³ per formula unit, energy above the lowest 0 meV/atom
   Li: 4 S at 2.46 Å
   H: 1 S at 1.34 Å
   S: 1 H at 1.34 Å, 4 Li at 2.46 Å

* * *

Relaxed crystal structures (±5 kJ/mol per atom)

H2S
Space group P1 (No. 1), 24 atoms in the conventional cell
Cell: a = 7.679 Å, b = 7.716 Å, c = 7.973 Å, α = 117.48 °, β = 115.36 °, γ = 93.83 °
H ×1 at 0.2209 0.0532 0.2372; neighbours 1 S at 1.34 Å
H ×1 at 0.4151 0.4850 0.8429; neighbours 1 S at 1.34 Å
H ×1 at 0.3996 0.7640 0.9395; neighbours 1 S at 1.34 Å
H ×1 at 0.3794 0.2588 0.2360; neighbours 1 S at 1.35 Å
H ×1 at 0.7807 0.0200 0.5910; neighbours 1 S at 1.34 Å
H ×1 at 0.7508 0.4673 0.1364; neighbours 1 S at 1.34 Å
H ×1 at 0.8963 0.6671 0.1190; neighbours 1 S at 1.34 Å
H ×1 at 0.9222 0.3157 0.7995; neighbours 1 S at 1.34 Å
H ×1 at 0.9643 0.2820 0.2684; neighbours 1 S at 1.34 Å
H ×1 at 0.4026 0.1106 0.6330; neighbours 1 S at 1.34 Å
H ×1 at 0.2406 0.1022 0.7656; neighbours 1 S at 1.35 Å
H ×1 at 0.7774 0.0038 0.1064; neighbours 1 S at 1.34 Å
H ×1 at 0.0017 0.5989 0.7076; neighbours 1 S at 1.34 Å
H ×1 at 0.5521 0.6563 0.3051; neighbours 1 S at 1.34 Å
H ×1 at 0.4067 0.7136 0.4634; neighbours 1 S at 1.34 Å
H ×1 at 0.7187 0.4683 0.6032; neighbours 1 S at 1.34 Å
S ×1 at 0.9227 0.1457 0.3171; neighbours 2 H at 1.34 Å
S ×1 at 0.3566 0.6199 0.2519; neighbours 2 H at 1.34 Å
S ×1 at 0.4319 0.1091 0.8106; neighbours 2 H at 1.34 Å
S ×1 at 0.8601 0.6565 0.7569; neighbours 2 H at 1.34 Å
S ×1 at 0.9151 0.1462 0.8084; neighbours 2 H at 1.34 Å
S ×1 at 0.3808 0.6025 0.7578; neighbours 2 H at 1.34 Å
S ×1 at 0.8983 0.6531 0.2817; neighbours 2 H at 1.34 Å
S ×1 at 0.4055 0.1000 0.2617; neighbours 2 H at 1.34 Å
Volume 44.7 Å³ per formula unit, formation energy −53 kJ/mol

---

Mn6O7F5
Space group P1 (No. 1), 36 atoms in the conventional cell
Cell: a = 4.449 Å, b = 5.535 Å, c = 14.983 Å, α = 90.57 °, β = 90.34 °, γ = 90.89 °
Mn ×1 at 0.9957 0.8448 0.4083; neighbours 3 O at 1.90–1.95 Å, 3 F at 1.97–2.05 Å
Mn ×1 at 0.9747 0.1529 0.2498; neighbours 3 O at 1.90–1.99 Å, 3 F at 1.98–2.15 Å
Mn ×1 at 0.9750 0.8221 0.0732; neighbours 3 O at 1.81–2.07 Å, 3 F at 1.98–2.21 Å
Mn ×1 at 0.9773 0.8453 0.7425; neighbours 4 O at 1.85–2.07 Å, 2 F at 1.93–2.18 Å
Mn ×1 at 0.0045 0.1563 0.5754; neighbours 3 O at 1.89–1.98 Å, 3 F at 2.03–2.11 Å
Mn ×1 at 0.9772 0.1571 0.9091; neighbours 3 O at 1.88–1.94 Å, 3 F at 2.04–2.10 Å
Mn ×1 at 0.4952 0.6500 0.5916; neighbours 3 O at 1.88–1.94 Å, 3 F at 1.94–2.12 Å
Mn ×1 at 0.4933 0.6545 0.9168; neighbours 4 O at 1.89–1.97 Å, 2 F at 2.05–2.13 Å, 1 Mn at 2.82 Å
Mn ×1 at 0.5004 0.6251 0.2573; neighbours 5 O at 1.83–1.95 Å, 1 F at 2.09 Å
Mn ×1 at 0.4637 0.3757 0.0921; neighbours 3 O at 1.82–2.03 Å, 3 F at 1.94–2.17 Å
Mn ×1 at 0.5069 0.3527 0.4208; neighbours 4 O at 1.92–1.98 Å, 2 F at 2.02–2.10 Å
Mn ×1 at 0.5020 0.3677 0.7607; neighbours 4 O at 1.79–1.95 Å, 2 F at 1.93–1.99 Å, 1 Mn at 2.82 Å
O ×1 at 0.7681 0.8827 0.3015; neighbours 3 Mn at 1.90–1.95 Å
O ×1 at 0.7852 0.8890 0.6342; neighbours 3 Mn at 1.85–1.98 Å
O ×1 at 0.7706 0.8935 0.9660; neighbours 3 Mn at 1.89–1.93 Å
O ×1 at 0.7948 0.1155 0.4662; neighbours 3 Mn at 1.89–1.97 Å
O ×1 at 0.7597 0.1144 0.8017; neighbours 3 Mn at 1.88–1.99 Å
O ×1 at 0.7068 0.5951 0.1493; neighbours 3 Mn at 1.82–2.07 Å
O ×1 at 0.7268 0.3970 0.3124; neighbours 3 Mn at 1.83–1.99 Å
O ×1 at 0.7298 0.5959 0.8150; neighbours 3 Mn at 1.79–2.07 Å
O ×1 at 0.2577 0.6375 0.0210; neighbours 3 Mn at 1.81–2.03 Å
O ×1 at 0.2491 0.3819 0.2010; neighbours 3 Mn at 1.90–1.92 Å
O ×1 at 0.2809 0.6147 0.3638; neighbours 3 Mn at 1.88–1.98 Å
O ×1 at 0.2918 0.3823 0.5313; neighbours 3 Mn at 1.90–1.94 Å
O ×1 at 0.2731 0.3803 0.8609; neighbours 3 Mn at 1.82–1.97 Å
O ×1 at 0.2805 0.6172 0.6982; neighbours 3 Mn at 1.88–1.97 Å
F ×1 at 0.7586 0.0885 0.1329; neighbours 3 Mn at 1.98–2.17 Å
F ×1 at 0.7615 0.6161 0.4901; neighbours 3 Mn at 1.94–2.10 Å
F ×1 at 0.7524 0.3834 0.6559; neighbours 3 Mn at 1.93–2.12 Å
F ×1 at 0.7325 0.3869 0.9886; neighbours 3 Mn at 1.97–2.13 Å
F ×1 at 0.2297 0.8696 0.1892; neighbours 3 Mn at 2.08–2.15 Å
F ×1 at 0.2578 0.8825 0.5137; neighbours 3 Mn at 1.97–2.11 Å
F ×1 at 0.2576 0.1079 0.3503; neighbours 3 Mn at 1.98–2.05 Å
F ×1 at 0.2251 0.1422 0.0238; neighbours 3 Mn at 1.94–2.21 Å
F ×1 at 0.2280 0.8859 0.8471; neighbours 3 Mn at 1.93–2.10 Å
F ×1 at 0.2559 0.1357 0.6882; neighbours 3 Mn at 1.99–2.18 Å
Volume 184.4 Å³ per formula unit, formation energy −3847 kJ/mol

* * *

Crystal structures of H30S2O21 (±7 meV/atom)

A) Cm, 452.4 Å³ per formula unit, relative energy 0 meV/atom; a = 6.191 Å, b = 26.851 Å, c = 5.870 Å, β = 112.0 °
   H: 1 O at 0.97–1.05 Å
   S: 4 O at 1.47–1.49 Å
   O: 0 to 3 H at 0.97–1.05 Å, 0 to 1 S at 1.47–1.49 Å

B) P1, 527.2 Å³ per formula unit, relative energy 259 meV/atom; a = 6.381 Å, b = 6.626 Å, c = 13.431 Å, α = 75.9 °, β = 86.0 °, γ = 73.2 °
   H: 1 O at 0.96–1.06 Å
   S: 2 O at 1.48–1.60 Å
   O: 0 to 2 H at 0.96–1.06 Å, 0 to 1 S at 1.48–1.60 Å, 0 to 1 O at 1.45–1.47 Å

* * *

Mixtures of solids and their lowest-energy products at 0 K

12 H2S + 7 Ti → 12 H2 + Ti7S12
Formation energies (kcal/mol): H2S -13.2213; Ti 0.0000; H2 0.0000; Ti7S12 -662.1504.
ΔE = 12×(0.0000) + 1×(-662.1504) − 12×(-13.2213) − 7×(0.0000) ≈ -503 ± 50 kcal/mol

CaO + Hf: no products of lower energy found

MgCl2 + Co: no products of lower energy found